# Isostructural Co2Ge3A3, A = S, Se and Te, R-3 (No. 148) (computed, from a machine-learned potential, ±3 kJ/mol per atom)

compound   a (Å)   c (Å)   volume per formula unit (Å³)  A–Co distance (Å)  energy of formation (kJ/mol)
Co2Ge3S3   11.283  13.850  127.3                         2.24               -378
Co2Ge3Se3  11.676  14.331  141.0                         2.35               -314
Co2Ge3Te3  12.270  15.033  163.3                         2.50               -189